# Crystal structures (calculated, ±0.05 eV per atom)

K2MnH2OF5
Space group P2_1/m (No. 11), 22 atoms in the conventional cell
Cell: a = 5.848 Å, b = 8.065 Å, c = 6.289 Å, β = 96.59 °
K ×2 at 0.6094 0.2500 0.5523
K ×2 at 0.0033 0.2500 0.1225
Mn ×2 at 0.5000 0.0000 0.0000
H ×4 at 0.1537 0.3462 0.6398
O ×2 at 0.0939 0.2500 0.5591
F ×2 at 0.4225 0.2500 0.9829
F ×4 at 0.6841 0.4722 0.2617
F ×4 at 0.7529 0.4636 0.8565
Volume 147.3 Å³ per formula unit, formation energy -27.31 eV per formula unit

Sm2ZrSe5
Space group Pnma (No. 62), 32 atoms in the conventional cell
Cell: a = 11.964 Å, b = 8.193 Å, c = 7.590 Å
Sm ×8 at 0.8225 0.5027 0.4673
Zr ×4 at 0.9921 0.2500 0.9220
Se ×8 at 0.5883 0.4610 0.3329
Se ×4 at 0.8164 0.2500 0.1623
Se ×4 at 0.4960 0.2500 0.9493
Se ×4 at 0.7096 0.2500 0.6825
Volume 186.0 Å³ per formula unit, formation energy -15.64 eV per formula unit

Rb2KMoO3F3
Space group P4_2nm (No. 102), 20 atoms in the conventional cell
Cell: a = 6.239 Å, c = 9.029 Å
K ×2 at 0.0000 0.0000 0.9947
Rb ×4 at 0.5000 0.0000 0.2367
Mo ×2 at 0.5000 0.5000 0.9808
O ×4 at 0.1999 0.1999 0.5207
O ×2 at 0.5000 0.5000 0.7878
F ×2 at 0.5000 0.5000 0.2223
F ×4 at 0.7240 0.7240 0.9993
Volume 175.7 Å³ per formula unit, formation energy -25.40 eV per formula unit

* * *

# Crystal structure (±0.7 kcal/mol per atom)

### BaLaCl5
Space group P2_1/c (No. 14), 56 atoms in the conventional cell
Cell: a = 10.323 Å, b = 13.810 Å, c = 10.895 Å, β = 102.52 °
Ba ×4 at 0.7387 0.9276 0.2402; neighbours 8 Cl at 2.99–3.31 Å
Ba ×4 at 0.7821 0.5437 0.2859; neighbours 10 Cl at 3.07–3.48 Å
La ×4 at 0.9417 0.2218 0.4236; neighbours 8 Cl at 2.79–3.10 Å
La ×4 at 0.5340 0.2693 0.0559; neighbours 8 Cl at 2.78–3.15 Å
Cl ×4 at 0.9448 0.9077 0.0686; neighbours 1 La at 2.82 Å, 3 Ba at 3.13–3.47 Å
Cl ×4 at 0.0104 0.5328 0.1469; neighbours 1 La at 2.79 Å, 2 Ba at 2.99–3.07 Å
Cl ×4 at 0.9509 0.7453 0.3077; neighbours 2 La at 2.93–2.98 Å, 2 Ba at 3.27–3.31 Å
Cl ×4 at 0.7211 0.1567 0.2273; neighbours 2 La at 2.84–2.91 Å, 1 Ba at 3.17 Å
Cl ×4 at 0.7579 0.6729 0.0072; neighbours 2 La at 3.05–3.10 Å, 2 Ba at 3.19–3.48 Å
Cl ×4 at 0.7665 0.1214 0.5546; neighbours 2 La at 2.84–2.89 Å, 1 Ba at 3.38 Å
Cl ×4 at 0.7242 0.3486 0.4212; neighbours 2 La at 2.84–3.15 Å, 1 Ba at 3.19 Å
Cl ×4 at 0.5758 0.7319 0.2138; neighbours 2 La at 2.91–3.01 Å, 2 Ba at 3.16–3.34 Å
Cl ×4 at 0.5929 0.9097 0.9679; neighbours 1 La at 2.78 Å, 2 Ba at 3.03–3.14 Å
Cl ×4 at 0.5076 0.4585 0.1549; neighbours 1 La at 2.86 Å, 2 Ba at 3.04–3.11 Å
Volume 189.5 Å³ per formula unit, formation energy −458 kcal/mol